Crystal structures of Ni3H6SO3 (computed, ±7 meV/atom)

a) P1, 112.1 Å³ per formula unit, relative energy 3 meV/atom
   Ni: 2 H at 1.65–1.79 Å, 2 to 3 O at 1.94–2.07 Å
   H: 0 to 3 Ni at 1.65–1.79 Å, 0 to 1 O at 0.96–0.99 Å
   S: 1 O at 1.65 Å
   O: 0 to 1 S at 1.65 Å, 2 to 3 Ni at 1.94–2.07 Å, 0 to 1 H at 0.96–0.99 Å
b) P1, 155.9 Å³ per formula unit, relative energy 0 meV/atom
   Ni: 2 to 3 O at 1.78–1.94 Å, 1 S at 2.42–2.53 Å
   H: 0 to 1 S at 1.34 Å, 0 to 1 O at 0.96 Å
   S: 1 H at 1.34 Å, 3 Ni at 2.42–2.53 Å
   O: 2 to 3 Ni at 1.78–1.94 Å, 0 to 1 H at 0.96 Å

Crystal structures of Ni3Hg (±3 kJ/mol)

a) Pm-3m, 51.1 Å³ per formula unit, energy above the lowest 6.2 kJ/mol; a = 3.710 Å
   Ni (0.000, 0.500, 0.500): 8 Ni at 2.62 Å, 4 Hg at 2.62 Å
   Hg (0.000, 0.000, 0.000): 12 Ni at 2.62 Å

b) P6_3/mmc, 51.2 Å³ per formula unit, energy above the lowest 0.0 kJ/mol; a = 5.282 Å, c = 4.237 Å
   Ni (0.314, 0.157, 0.750): 8 Ni at 2.49–2.79 Å, 4 Hg at 2.64–2.66 Å
   Hg (0.667, 0.333, 0.250): 12 Ni at 2.64–2.66 Å

Crystal structures of Ni3In (±7 meV/atom)

a) P6_3/mmc, 50.6 Å³ per formula unit, relative energy 0 meV/atom
   In: 12 Ni at 2.64 Å
   Ni: 8 Ni at 2.50–2.77 Å, 4 In at 2.64 Å

b) Pm-3m, 50.7 Å³ per formula unit, relative energy 17 meV/atom
   In: 12 Ni at 2.62 Å
   Ni: 4 In at 2.62 Å, 8 Ni at 2.62 Å

c) R-3m, 53.4 Å³ per formula unit, relative energy 373 meV/atom
   In: 6 Ni at 2.67 Å, 6 In at 2.78 Å
   Ni: 9 Ni at 2.46–2.78 Å, 3 In at 2.67 Å
   Ni: 12 Ni at 2.46–2.78 Å

Crystal structures of Ni3La4FeO12 (±13 kJ/mol)

a) P-1, 226.8 Å³ per formula unit, energy above the lowest 0.0 kJ/mol; a = 5.376 Å, b = 5.455 Å, c = 7.734 Å, α = 90.1 °, β = 91.4 °, γ = 90.0 °
   La: 12 O at 2.41–3.07 Å
   Fe: 6 O at 1.94–1.98 Å
   Ni: 6 O at 1.89–2.00 Å
   O: 1 to 2 Ni at 1.89–2.00 Å, 0 to 1 Fe at 1.94–1.98 Å, 4 La at 2.41–3.07 Å
b) P-1, 226.2 Å³ per formula unit, energy above the lowest 3.0 kJ/mol; a = 5.388 Å, b = 5.389 Å, c = 9.426 Å, α = 90.9 °, β = 106.1 °, γ = 119.0 °
   La: 12 O at 2.42–3.08 Å
   Fe: 6 O at 1.96 Å
   Ni: 6 O at 1.91–1.97 Å
   O: 1 to 2 Ni at 1.91–1.97 Å, 4 La at 2.42–3.08 Å, 0 to 1 Fe at 1.96 Å

Crystal structures of Ni3MnO4 (±1.2 kcal/mol)

a) Cmmm, 75.5 Å³ per formula unit, energy above the lowest 0.0 kcal/mol; a = 5.966 Å, b = 8.452 Å, c = 2.995 Å
   Mn (0.500, 0.000, 0.500): 6 O at 2.15 Å
   Ni (0.250, 0.250, 0.000): 6 O at 2.11 Å
   Ni (0.500, 0.500, 0.500): 6 O at 2.07 Å
   O (0.500, 0.255, 0.500): 5 Ni at 2.07–2.11 Å, 1 Mn at 2.16 Å
   O (0.760, 0.000, 0.000): 4 Ni at 2.07–2.11 Å, 2 Mn at 2.15 Å

b) Pmmm, 75.6 Å³ per formula unit, energy above the lowest 0.5 kcal/mol; a = 2.991 Å, b = 4.229 Å, c = 5.974 Å
   Mn (0.500, 0.500, 0.000): 6 O at 2.11–2.17 Å
   Ni (0.000, 0.000, 0.254): 6 O at 2.09–2.13 Å
   Ni (0.500, 0.500, 0.500): 6 O at 2.06–2.11 Å
   O (0.500, 0.000, 0.500): 6 Ni at 2.09–2.11 Å
   O (0.000, 0.500, 0.738): 4 Ni at 2.06–2.12 Å, 2 Mn at 2.17 Å
   O (0.500, 0.000, 0.000): 2 Mn at 2.11 Å, 4 Ni at 2.13 Å

Crystal structures of Ni3O4 (±7 meV/atom)

1) Cmmm, 68.6 Å³ per formula unit, relative energy 0 meV/atom; a = 5.894 Å, b = 8.177 Å, c = 2.845 Å
   Ni (0.750, 0.250, 0.500): 6 O at 2.06 Å
   Ni (0.500, 0.000, 0.000): 6 O at 1.86–1.88 Å
   O (0.791, 0.500, 0.500): 4 Ni at 1.88–2.06 Å
   O (0.000, 0.727, 0.000): 5 Ni at 1.86–2.06 Å

2) C2/m, 67.6 Å³ per formula unit, relative energy 41 meV/atom; a = 18.996 Å, b = 2.828 Å, c = 5.045 Å, β = 93.3 °
   Ni (0.500, 0.500, 0.500): 6 O at 1.86 Å
   Ni (0.626, 0.000, 0.374): 6 O at 2.00–2.07 Å
   Ni (0.756, 0.500, 0.249): 6 O at 1.90–2.05 Å
   Ni (0.000, 0.500, 0.000): 6 O at 2.05 Å
   O (0.808, 0.000, 0.440): 5 Ni at 1.95–2.07 Å
   O (0.948, 0.500, 0.345): 4 Ni at 1.87–2.05 Å
   O (0.558, 0.500, 0.214): 5 Ni at 1.86–2.06 Å
   O (0.700, 0.000, 0.105): 4 Ni at 1.90–2.01 Å